# Relaxed crystal structures (calculated, ±5 kJ/mol per atom)

### Nd2Mo15Se20
Space group P-1 (No. 2), 148 atoms in the conventional cell
Cell: a = 6.711 Å, b = 9.592 Å, c = 46.876 Å, α = 90.12 °, β = 90.12 °, γ = 91.80 °
Nd: neighbours 8 Se at 2.85–3.10 Å
Mo: neighbours 5 Se at 2.50–2.72 Å, 4 Mo at 2.62–2.76 Å
Se: neighbours 3 to 4 Mo at 2.50–2.72 Å, 0 to 1 Nd at 2.85–3.10 Å
Volume 753.9 Å³ per formula unit, formation energy -2841 kJ/mol

---

### MoNi2
Space group Immm (No. 71), 6 atoms in the conventional cell
Cell: a = 2.598 Å, b = 3.666 Å, c = 7.643 Å
Ni ×4 at 0.0000 0.0000 0.1693; neighbours 5 Mo at 2.53–2.59 Å, 7 Ni at 2.56–2.60 Å
Mo ×2 at 0.5000 0.5000 0.0000; neighbours 10 Ni at 2.53–2.59 Å, 4 Mo at 2.60–3.67 Å
Volume 36.4 Å³ per formula unit, formation energy -21 kJ/mol

---

### MoNi4
Space group I4/m (No. 87), 10 atoms in the conventional cell
Cell: a = 5.686 Å, c = 3.550 Å
Ni ×8 at 0.3011 0.0992 0.5000; neighbours 9 Ni at 2.52–2.55 Å, 3 Mo at 2.53 Å
Mo ×2 at 0.0000 0.0000 0.0000; neighbours 12 Ni at 2.53 Å, 2 Mo at 3.55 Å
Volume 57.4 Å³ per formula unit, formation energy -37 kJ/mol

---

### Ni2Mo3O8
Space group P6_3mc (No. 186), 26 atoms in the conventional cell
Cell: a = 5.720 Å, c = 9.874 Å
Ni ×2 at 0.3333 0.6667 0.4389; neighbours 4 O at 1.94 Å
Ni ×2 at 0.3333 0.6667 0.8785; neighbours 6 O at 2.03–2.09 Å
Mo ×6 at 0.7082 0.8541 0.1397; neighbours 6 O at 1.95–2.11 Å, 2 Mo at 2.50 Å
O ×6 at 0.0226 0.5113 0.0220; neighbours 2 Ni at 1.94–2.09 Å, 2 Mo at 2.08 Å
O ×6 at 0.3386 0.1693 0.2556; neighbours 2 Mo at 1.95 Å, 1 Ni at 2.03 Å
O ×2 at 0.0000 0.0000 0.4978; neighbours 3 Mo at 2.01 Å
O ×2 at 0.3333 0.6667 0.2415; neighbours 1 Ni at 1.95 Å, 3 Mo at 2.11 Å
Volume 139.9 Å³ per formula unit, formation energy -2256 kJ/mol

---

# Relaxed crystal structure (±0.7 kcal/mol per atom)

Ni4Mo4O19
Space group P1 (No. 1), 27 atoms in the conventional cell
Cell: a = 6.732 Å, b = 6.842 Å, c = 9.156 Å, α = 77.14 °, β = 83.48 °, γ = 74.89 °
Ni ×1 at 0.1764 0.6441 0.6985; neighbours 6 O at 1.75–2.14 Å
Ni ×1 at 0.8233 0.3567 0.3039; neighbours 6 O at 1.75–2.14 Å
Ni ×1 at 0.1909 0.8330 0.9706; neighbours 6 O at 1.98–2.09 Å
Ni ×1 at 0.8087 0.1680 0.0317; neighbours 6 O at 1.98–2.09 Å
Mo ×1 at 0.0042 0.1946 0.6822; neighbours 4 O at 1.74–1.83 Å
Mo ×1 at 0.9954 0.8063 0.3202; neighbours 4 O at 1.74–1.83 Å
Mo ×1 at 0.2459 0.2981 0.0563; neighbours 4 O at 1.73–1.83 Å
Mo ×1 at 0.7537 0.7028 0.9460; neighbours 4 O at 1.73–1.83 Å
O ×1 at 0.1265 0.1316 0.9883; neighbours 1 Mo at 1.80 Å, 2 Ni at 2.01–2.09 Å
O ×1 at 0.8731 0.8693 0.0140; neighbours 1 Mo at 1.80 Å, 2 Ni at 2.01–2.09 Å
O ×1 at 0.2009 0.5508 0.9302; neighbours 1 Mo at 1.83 Å, 2 Ni at 2.03–2.09 Å
O ×1 at 0.7987 0.4502 0.0722; neighbours 1 Mo at 1.83 Å, 2 Ni at 2.03–2.09 Å
O ×1 at 0.1601 0.3671 0.6731; neighbours 1 Mo at 1.76 Å, 1 Ni at 1.99 Å
O ×1 at 0.8394 0.6338 0.3293; neighbours 1 Mo at 1.76 Å, 1 Ni at 1.99 Å
O ×1 at 0.4422 0.5949 0.6558; neighbours 1 Ni at 1.75 Å
O ×1 at 0.5576 0.4054 0.3467; neighbours 1 Ni at 1.75 Å
O ×1 at 0.7911 0.2525 0.8078; neighbours 1 Mo at 1.75 Å, 1 Ni at 2.01 Å
O ×1 at 0.2083 0.7484 0.1946; neighbours 1 Mo at 1.75 Å, 1 Ni at 2.01 Å
O ×1 at 0.1449 0.9267 0.7473; neighbours 1 Mo at 1.83 Å, 2 Ni at 2.03 Å
O ×1 at 0.8548 0.0743 0.2548; neighbours 1 Mo at 1.83 Å, 2 Ni at 2.03 Å
O ×1 at 0.9102 0.2238 0.5072; neighbours 1 Mo at 1.74 Å, 1 Ni at 1.96 Å
O ×1 at 0.0897 0.7771 0.4951; neighbours 1 Mo at 1.74 Å, 1 Ni at 1.96 Å
O ×1 at 0.5079 0.1925 0.0652; neighbours 1 Mo at 1.73 Å, 1 Ni at 1.98 Å
O ×1 at 0.4917 0.8085 0.9371; neighbours 1 Mo at 1.73 Å, 1 Ni at 1.98 Å
O ×1 at 0.1442 0.3160 0.2365; neighbours 1 Mo at 1.73 Å, 1 Ni at 2.14 Å
O ×1 at 0.8554 0.6851 0.7658; neighbours 1 Mo at 1.73 Å, 1 Ni at 2.14 Å
O ×1 at 0.5131 0.9936 0.5037
Volume 396.3 Å³ per formula unit, formation energy -816 kcal/mol